# Relaxed crystal structures (computed, ±0.03 eV per atom)

Ba2NdV3O11
Space group P2_1/c (No. 14), 68 atoms in the conventional cell
Cell: a = 12.320 Å, b = 7.732 Å, c = 11.079 Å, β = 103.01 °
Ba ×4; neighbours 12 O at 2.72–3.37 Å
Ba ×4; neighbours 11 O at 2.76–3.06 Å
Nd ×4; neighbours 8 O at 2.31–2.73 Å
V ×4; neighbours 4 O at 1.66–1.74 Å
V ×4; neighbours 4 O at 1.67–1.80 Å
V ×4; neighbours 4 O at 1.66–1.81 Å
O ×4; neighbours 1 V at 1.71 Å, 1 Nd at 2.32 Å, 2 Ba at 3.02–3.36 Å
O ×4; neighbours 1 V at 1.70 Å, 1 Nd at 2.31 Å, 2 Ba at 3.04–3.37 Å
O ×4; neighbours 2 V at 1.80 Å, 2 Ba at 3.06 Å
O ×4; neighbours 1 V at 1.67 Å, 3 Ba at 2.82–2.94 Å
O ×4; neighbours 1 V at 1.67 Å, 3 Ba at 2.75–2.87 Å
O ×4; neighbours 1 V at 1.74 Å, 2 Nd at 2.43 Å, 1 Ba at 3.25 Å
O ×4; neighbours 1 V at 1.71 Å, 2 Nd at 2.68–2.73 Å, 1 Ba at 2.75 Å
O ×4; neighbours 1 V at 1.66 Å, 2 Ba at 2.84–2.89 Å
O ×4; neighbours 1 V at 1.74 Å, 2 Nd at 2.43 Å, 1 Ba at 3.26 Å
O ×4; neighbours 1 V at 1.66 Å, 3 Ba at 2.78–2.94 Å
O ×4; neighbours 1 V at 1.67 Å, 3 Ba at 2.72–2.90 Å
Volume 257.1 Å³ per formula unit, formation energy -51.74 eV per formula unit

NiV11O18
Space group P1 (No. 1), 30 atoms in the conventional cell
Cell: a = 5.435 Å, b = 7.365 Å, c = 8.640 Å, α = 112.90 °, β = 105.22 °, γ = 96.70 °
V ×1; neighbours 6 O at 1.94–2.07 Å, 1 V at 2.75 Å
V ×1; neighbours 6 O at 1.97–2.05 Å, 1 V at 2.75 Å
V ×1; neighbours 6 O at 1.95–2.09 Å, 1 V at 2.74 Å
V ×1; neighbours 6 O at 1.95–2.11 Å, 1 V at 2.75 Å
V ×1; neighbours 6 O at 1.94–2.08 Å, 1 V at 2.75 Å
V ×1; neighbours 6 O at 1.80–2.04 Å, 1 V at 2.87 Å
V ×1; neighbours 6 O at 1.94–2.11 Å, 2 V at 2.77–2.87 Å
V ×1; neighbours 6 O at 1.94–2.07 Å, 1 V at 2.76 Å
V ×1; neighbours 6 O at 1.95–2.07 Å, 1 V at 2.74 Å
V ×1; neighbours 6 O at 1.95–2.12 Å, 1 V at 2.77 Å
V ×1; neighbours 6 O at 1.96–2.07 Å, 1 V at 2.76 Å
Ni ×1; neighbours 6 O at 1.99–2.11 Å
O ×1; neighbours 4 V at 1.95–2.07 Å
O ×1; neighbours 3 V at 1.94–2.03 Å, 1 Ni at 1.99 Å
O ×1; neighbours 4 V at 1.96–2.06 Å
O ×1; neighbours 4 V at 1.95–2.07 Å
O ×1; neighbours 3 V at 1.95–2.03 Å, 1 Ni at 2.10 Å
O ×1; neighbours 3 V at 1.94–1.99 Å, 1 Ni at 2.10 Å
O ×1; neighbours 3 V at 1.94–2.03 Å, 1 Ni at 2.00 Å
O ×1; neighbours 4 V at 1.94–2.11 Å
O ×1; neighbours 3 V at 1.80–2.12 Å, 1 Ni at 2.05 Å
O ×1; neighbours 3 V at 1.94–2.04 Å, 1 Ni at 2.11 Å
O ×1; neighbours 4 V at 1.95–2.07 Å
O ×1; neighbours 4 V at 1.96–2.06 Å
O ×1; neighbours 4 V at 1.98–2.05 Å
O ×1; neighbours 4 V at 1.97–2.06 Å
O ×1; neighbours 4 V at 1.96–2.09 Å
O ×1; neighbours 4 V at 1.96–2.04 Å
O ×1; neighbours 4 V at 1.96–2.06 Å
O ×1; neighbours 4 V at 1.96–2.07 Å
Volume 298.0 Å³ per formula unit, formation energy -73.89 eV per formula unit

KFe2F6
Space group P2/m (No. 10), 45 atoms in the conventional cell
Cell: a = 12.513 Å, b = 3.919 Å, c = 12.676 Å, β = 90.25 °
K ×2; neighbours 13 F at 2.72–3.31 Å
K ×2; neighbours 12 F at 2.72–3.39 Å
K ×1; neighbours 12 F at 2.71–2.84 Å
Fe ×1; neighbours 6 F at 1.92–1.96 Å
Fe ×1; neighbours 6 F at 1.93–1.97 Å
Fe ×2; neighbours 6 F at 1.96–2.13 Å
Fe ×2; neighbours 6 F at 1.96–2.17 Å
Fe ×2; neighbours 6 F at 1.91–1.96 Å
Fe ×2; neighbours 6 F at 1.87–1.97 Å
F ×2; neighbours 2 Fe at 1.92–2.07 Å, 2 K at 2.90 Å
F ×2; neighbours 2 Fe at 1.93–2.07 Å, 2 K at 2.76 Å
F ×2; neighbours 2 Fe at 1.93–1.97 Å, 2 K at 2.95 Å
F ×2; neighbours 2 Fe at 1.93–1.97 Å, 2 K at 2.92 Å
F ×2; neighbours 2 Fe at 1.96–2.10 Å, 2 K at 2.72 Å
F ×2; neighbours 2 Fe at 1.91–2.17 Å, 2 K at 2.72 Å
F ×2; neighbours 2 Fe at 1.96 Å, 2 K at 2.79–3.23 Å
F ×2; neighbours 2 Fe at 1.96 Å, 1 K at 2.90 Å
F ×2; neighbours 2 Fe at 1.96 Å, 2 K at 2.79–3.39 Å
F ×2; neighbours 2 Fe at 1.96 Å, 2 K at 3.14–3.18 Å
F ×2; neighbours 2 Fe at 1.93–2.11 Å, 2 K at 2.71 Å
F ×2; neighbours 2 Fe at 1.87–2.06 Å, 2 K at 3.30 Å
F ×2; neighbours 2 Fe at 1.95–2.13 Å, 4 K at 2.84–3.31 Å
F ×2; neighbours 2 Fe at 1.91–2.08 Å, 2 K at 2.86 Å
F ×1; neighbours 2 Fe at 1.96 Å, 2 K at 3.11 Å
F ×1; neighbours 2 Fe at 1.96 Å, 2 K at 3.05 Å
Volume 124.3 Å³ per formula unit, formation energy -24.28 eV per formula unit

InN
Space group F-43m (No. 216), 8 atoms in the conventional cell
Cell: a = 4.967 Å
In ×4; neighbours 4 N at 2.15 Å
N ×4; neighbours 4 In at 2.15 Å
Volume 30.6 Å³ per formula unit